Crystal structures of Mg6SiBi (calculated, ±1.2 kcal/mol)

1) Amm2, 178.0 Å³ per formula unit, relative energy 8.7 kcal/mol; a = 5.012 Å, b = 6.568 Å, c = 10.817 Å
   Mg (0.000, 0.750, 0.088): 1 Si at 3.03 Å, 8 Mg at 3.10–3.29 Å, 2 Bi at 3.16 Å
   Mg (0.500, 0.770, 0.915): 7 Mg at 3.02–3.25 Å, 2 Si at 3.09 Å, 2 Bi at 3.18 Å
   Mg (0.500, 0.500, 0.167): 2 Si at 3.02 Å, 10 Mg at 3.08–3.28 Å
   Mg (0.500, 0.500, 0.663): 10 Mg at 3.08–3.28 Å, 2 Bi at 3.15 Å
   Si (0.000, 0.500, 0.324): 8 Mg at 3.02–3.09 Å
   Bi (0.000, 0.500, 0.839): 10 Mg at 3.15–3.18 Å
2) Amm2, 184.4 Å³ per formula unit, relative energy 0.0 kcal/mol; a = 4.931 Å, b = 5.981 Å, c = 12.503 Å
   Mg (0.000, 0.760, 0.077): 1 Si at 2.74 Å, 7 Mg at 2.87–3.37 Å, 2 Bi at 3.01 Å
   Mg (0.000, 0.000, 0.321): 8 Mg at 3.00–3.37 Å, 2 Si at 3.12 Å
   Mg (0.500, 0.256, 0.406): 2 Si at 2.87 Å, 7 Mg at 2.92–3.27 Å, 1 Bi at 3.29 Å
   Mg (0.500, 0.000, 0.184): 8 Mg at 3.00–3.17 Å, 2 Bi at 3.04 Å
   Si (0.000, 0.500, 0.390): 8 Mg at 2.74–3.12 Å
   Bi (0.500, 0.500, 0.138): 8 Mg at 3.01–3.29 Å

---

Crystal structures of Mg6SiC (±7 meV/atom)

a) Pm, 152.5 Å³ per formula unit, energy above the lowest 0 meV/atom; a = 5.822 Å, b = 3.965 Å, c = 7.068 Å, β = 110.8 °
   Mg (0.914, 0.500, 0.136): 2 C at 2.57 Å, 9 Mg at 2.80–3.47 Å, 1 Si at 2.86 Å
   Mg (0.482, 0.500, 0.226): 2 C at 2.35 Å, 7 Mg at 2.80–3.14 Å
   Mg (0.301, 0.500, 0.574): 1 Si at 2.89 Å, 8 Mg at 3.00–3.23 Å
   Mg (0.666, 0.000, 0.830): 1 C at 2.24 Å, 2 Si at 2.66 Å, 7 Mg at 2.78–3.24 Å
   Mg (0.231, 0.000, 0.909): 1 C at 2.33 Å, 2 Si at 2.73 Å, 9 Mg at 2.78–3.47 Å
   Mg (0.870, 0.000, 0.459): 1 C at 2.20 Å, 2 Si at 2.71 Å, 8 Mg at 3.02–3.24 Å
   Si (0.903, 0.500, 0.728): 8 Mg at 2.66–2.89 Å
   C (0.634, 0.000, 0.137): 7 Mg at 2.20–2.57 Å
b) Amm2, 144.1 Å³ per formula unit, energy above the lowest 133 meV/atom; a = 3.720 Å, b = 8.183 Å, c = 9.471 Å
   Mg (0.000, 0.758, 0.854): 1 C at 2.29 Å, 8 Mg at 2.75–3.17 Å, 1 Si at 3.10 Å
   Mg (0.500, 0.674, 0.115): 2 C at 2.59 Å, 9 Mg at 2.84–3.38 Å
   Mg (0.500, 0.500, 0.816): 2 Si at 2.66 Å, 8 Mg at 2.84–3.28 Å
   Mg (0.500, 0.500, 0.397): 2 C at 2.42 Å, 8 Mg at 2.75–3.38 Å, 2 Si at 2.78 Å
   Si (0.000, 0.500, 0.615): 6 Mg at 2.66–3.10 Å
   C (0.000, 0.500, 0.233): 8 Mg at 2.29–2.59 Å

---

Crystal structures of Mg6SiCO8 (±2 kcal/mol)

A) Pm, 152.6 Å³ per formula unit, relative energy 19.4 kcal/mol
   Mg: 4 to 6 O at 1.95–2.57 Å
   Si: 4 O at 1.60–1.64 Å
   C: 2 O at 1.50 Å
   O: 0 to 1 Si at 1.60–1.64 Å, 3 to 6 Mg at 1.95–2.57 Å, 0 to 1 C at 1.50 Å
B) P1, 159.5 Å³ per formula unit, relative energy 0.0 kcal/mol
   Mg: 5 to 6 O at 1.99–2.42 Å
   Si: 3 O at 1.60–1.75 Å, 1 C at 1.82 Å
   C: 1 O at 1.28 Å, 1 Si at 1.82 Å
   O: 0 to 1 Si at 1.60–1.75 Å, 1 to 6 Mg at 1.99–2.42 Å, 0 to 1 C at 1.28 Å

---

Crystal structures of Mg6SiSb (±5 kJ/mol)

A) Amm2, 171.3 Å³ per formula unit, relative energy 39.0 kJ/mol; a = 5.018 Å, b = 6.377 Å, c = 10.704 Å
   Mg (0.500, 0.749, 0.086): 1 Si at 3.05 Å, 8 Mg at 3.10–3.20 Å, 2 Sb at 3.11 Å
   Mg (0.000, 0.761, 0.915): 8 Mg at 3.04–3.33 Å, 2 Si at 3.08 Å, 2 Sb at 3.13 Å
   Mg (0.000, 0.500, 0.169): 2 Si at 3.03 Å, 10 Mg at 3.04–3.19 Å
   Mg (0.000, 0.500, 0.666): 10 Mg at 3.08–3.19 Å, 2 Sb at 3.10 Å
   Si (0.500, 0.500, 0.328): 8 Mg at 3.03–3.08 Å
   Sb (0.500, 0.500, 0.835): 10 Mg at 3.10–3.13 Å
B) Amm2, 179.5 Å³ per formula unit, relative energy 0.0 kJ/mol; a = 4.952 Å, b = 5.868 Å, c = 12.356 Å
   Mg (0.000, 0.243, 0.082): 1 Si at 2.75 Å, 7 Mg at 2.85–3.29 Å, 2 Sb at 2.95 Å
   Mg (0.000, 0.000, 0.321): 8 Mg at 3.00–3.29 Å, 2 Si at 3.06 Å
   Mg (0.500, 0.744, 0.407): 7 Mg at 2.86–3.29 Å, 2 Si at 2.87 Å, 1 Sb at 3.10 Å
   Mg (0.500, 0.000, 0.184): 8 Mg at 3.00–3.14 Å, 2 Sb at 3.02 Å
   Si (0.000, 0.500, 0.391): 8 Mg at 2.75–3.06 Å
   Sb (0.500, 0.500, 0.127): 8 Mg at 2.95–3.10 Å

---

Crystal structures of Mg6SnC (±1.2 kcal/mol)

1) Amm2, 156.3 Å³ per formula unit, energy above the lowest 29.7 kcal/mol; a = 3.554 Å, b = 8.712 Å, c = 10.100 Å
   Mg (0.500, 0.759, 0.148): 1 C at 2.43 Å, 8 Mg at 2.76–3.32 Å, 2 Sn at 3.30–3.37 Å
   Mg (0.000, 0.663, 0.883): 2 C at 2.56 Å, 7 Mg at 2.85–3.32 Å, 2 Sn at 3.43 Å
   Mg (0.000, 0.500, 0.156): 6 Mg at 2.87–3.10 Å, 2 Sn at 2.93 Å
   Mg (0.000, 0.500, 0.628): 2 C at 2.27 Å, 6 Mg at 2.76–2.94 Å, 2 Sn at 3.02 Å
   Sn (0.500, 0.500, 0.387): 12 Mg at 2.93–3.43 Å
   C (0.500, 0.500, 0.768): 8 Mg at 2.27–2.56 Å
2) Pmc2_1, 168.7 Å³ per formula unit, energy above the lowest 0.0 kcal/mol; a = 4.433 Å, b = 6.008 Å, c = 12.671 Å
   Mg (0.500, 0.095, 0.208): 1 C at 2.18 Å, 2 Sn at 3.00 Å, 8 Mg at 3.07–3.29 Å
   Mg (0.000, 0.290, 0.068): 2 C at 2.22 Å, 8 Mg at 3.06–3.16 Å
   Mg (0.000, 0.775, 0.284): 2 Sn at 2.98–3.24 Å, 8 Mg at 2.99–3.50 Å
   Mg (0.500, 0.528, 0.414): 1 C at 2.18 Å, 2 Sn at 2.89 Å, 8 Mg at 3.01–3.36 Å
   Mg (0.500, 0.017, 0.465): 1 C at 2.18 Å, 9 Mg at 3.01–3.50 Å, 2 Sn at 3.02 Å
   Mg (0.500, 0.595, 0.151): 1 C at 2.18 Å, 9 Mg at 2.99–3.36 Å
   Sn (0.000, 0.253, 0.349): 8 Mg at 2.89–3.24 Å
   C (0.500, 0.285, 0.061): 6 Mg at 2.18–2.22 Å

---

Crystal structures of Mg6SnCO8 (±7 meV/atom)

a) P1, 181.0 Å³ per formula unit, relative energy 0 meV/atom; a = 4.084 Å, b = 4.084 Å, c = 10.971 Å, α = 98.2 °, β = 92.6 °, γ = 90.1 °
   Mg: 5 to 6 O at 2.04–2.37 Å
   Sn: 2 O at 2.21 Å
   C: 2 O at 1.28 Å
   O: 1 to 6 Mg at 2.04–2.37 Å, 0 to 1 C at 1.28 Å, 0 to 1 Sn at 2.21 Å

b) P1, 182.7 Å³ per formula unit, relative energy 91 meV/atom; a = 4.012 Å, b = 4.014 Å, c = 11.646 Å, α = 99.3 °, β = 99.0 °, γ = 90.5 °
   Mg: 4 to 6 O at 2.01–2.30 Å
   Sn: 4 O at 2.22 Å
   C: 2 O at 1.33 Å
   O: 3 to 6 Mg at 2.01–2.30 Å, 0 to 2 Sn at 2.22 Å, 0 to 1 C at 1.33 Å